## Crystal structures (calculated, machine-learned potential, ±5 kJ/mol per atom)

EuGe
Space group Cmcm (No. 63), 8 atoms in the conventional cell
Cell: a = 4.661 Å, b = 11.184 Å, c = 4.079 Å
Eu ×4; neighbours 7 Ge at 3.19–3.31 Å, 10 Eu at 3.72–4.66 Å
Ge ×4; neighbours 2 Ge at 2.60 Å, 7 Eu at 3.19–3.31 Å
Volume 53.2 Å³ per formula unit, formation energy -147 kJ/mol

FeGe
Space group C2/m (No. 12), 16 atoms in the conventional cell
Cell: a = 11.778 Å, b = 3.933 Å, c = 4.892 Å, β = 103.93 °
Fe ×2; neighbours 4 Fe at 2.45–2.62 Å, 6 Ge at 2.47–2.49 Å
Fe ×2; neighbours 6 Ge at 2.42 Å, 4 Fe at 2.45–2.66 Å
Fe ×4; neighbours 7 Ge at 2.44–2.78 Å, 4 Fe at 2.48–2.66 Å
Ge ×4; neighbours 6 Fe at 2.42–2.67 Å, 2 Ge at 2.71 Å
Ge ×4; neighbours 7 Fe at 2.42–2.78 Å, 1 Ge at 2.82 Å
Volume 27.5 Å³ per formula unit, formation energy -9 kJ/mol

SrCaVWO6
Space group F-43m (No. 216), 40 atoms in the conventional cell
Cell: a = 7.793 Å
Sr ×4; neighbours 12 O at 2.76 Å
Ca ×4; neighbours 12 O at 2.76 Å
V ×4; neighbours 6 O at 1.97 Å
W ×4; neighbours 6 O at 1.93 Å
O ×24; neighbours 1 W at 1.93 Å, 1 V at 1.97 Å, 2 Sr at 2.76 Å, 2 Ca at 2.76 Å
Volume 118.3 Å³ per formula unit, formation energy -2739 kJ/mol
Same arrangement of atoms: KInHfNbO6, BaSrNiBiO6, SrInNbVO6, BaNdEuNbO6